Crystal structure (computed, ±0.05 eV/atom)

### CHN
Space group P2_13 (No. 198), 12 atoms in the conventional cell
Cell: a = 3.994 Å
H ×4 at 0.0800 0.5800 0.9200
C ×4 at 0.9237 0.4237 0.0763
N ×4 at 0.3924 0.8924 0.6076
Volume 15.9 Å³ per formula unit, formation energy 0.232 eV/atom

Crystal structures

### CH5N3
Space group P2_12_12_1 (No. 19), 36 atoms in the conventional cell
Cell: a = 6.393 Å, b = 6.523 Å, c = 7.249 Å
H ×4 at 0.7787 0.1551 0.5878; neighbours 1 N at 1.04 Å
H ×4 at 0.3967 0.1542 0.1352; neighbours 1 N at 1.02 Å
H ×4 at 0.6096 0.0796 0.4178; neighbours 1 N at 1.04 Å
H ×4 at 0.6806 0.9128 0.5831; neighbours 1 N at 1.03 Å
H ×4 at 0.8570 0.9848 0.4271; neighbours 1 N at 1.03 Å
C ×4 at 0.2365 0.9819 0.2927; neighbours 2 N at 1.19–1.29 Å
N ×4 at 0.3766 0.1216 0.2713; neighbours 1 H at 1.02 Å, 1 C at 1.29 Å
N ×4 at 0.1090 0.8558 0.3284; neighbours 1 C at 1.19 Å
N ×4 at 0.7313 0.0346 0.5041; neighbours 4 H at 1.03 Å
Volume 75.6 Å³ per formula unit, formation energy -0.125 eV/atom

---

### CHN
Space group I4mm (No. 107), 6 atoms in the conventional cell
Cell: a = 4.349 Å, c = 4.315 Å
H ×2 at 0.5000 0.5000 0.2535; neighbours 1 C at 1.08 Å
C ×2 at 0.0000 0.0000 0.0035; neighbours 1 H at 1.08 Å, 1 N at 1.15 Å
N ×2 at 0.0000 0.0000 0.2707; neighbours 1 C at 1.15 Å
Volume 40.8 Å³ per formula unit, formation energy 0.284 eV/atom

---

### CHN
Space group P2_1/c (No. 14), 48 atoms in the conventional cell
Cell: a = 8.086 Å, b = 5.040 Å, c = 12.203 Å, β = 94.93 °
H ×4 at 0.8854 0.7882 0.5748; neighbours 1 N at 1.01 Å
H ×4 at 0.7982 0.0628 0.6325; neighbours 1 N at 1.01 Å
H ×4 at 0.5779 0.3055 0.3969; neighbours 1 N at 1.01 Å
H ×4 at 0.6129 0.3219 0.5399; neighbours 1 N at 1.01 Å
C ×4 at 0.7362 0.0263 0.4694; neighbours 2 N at 1.33 Å, 1 C at 1.42 Å
C ×4 at 0.7634 0.8917 0.3704; neighbours 3 C at 1.40–1.42 Å
C ×4 at 0.8764 0.6806 0.3673; neighbours 1 N at 1.16 Å, 1 C at 1.41 Å
C ×4 at 0.6804 0.9769 0.2714; neighbours 1 N at 1.16 Å, 1 C at 1.40 Å
N ×4 at 0.8095 0.9486 0.5658; neighbours 2 H at 1.01 Å, 1 C at 1.33 Å
N ×4 at 0.6349 0.2344 0.4677; neighbours 2 H at 1.01 Å, 1 C at 1.33 Å
N ×4 at 0.9700 0.5058 0.3646; neighbours 1 C at 1.16 Å
N ×4 at 0.6096 0.0505 0.1899; neighbours 1 C at 1.16 Å
Volume 31.0 Å³ per formula unit, formation energy 0.073 eV/atom